Relaxed crystal structures (computed, ±0.03 eV per atom)

Li3IrF6
Space group Fm-3m (No. 225), 40 atoms in the conventional cell
Cell: a = 7.776 Å
Li ×8 at 0.7500 0.2500 0.2500
Li ×4 at 0.0000 0.5000 0.0000; neighbours 6 F at 1.91 Å
Ir ×4 at 0.0000 0.5000 0.5000; neighbours 6 F at 1.98 Å
F ×24 at 0.7548 0.5000 0.0000; neighbours 1 Li at 1.91 Å, 1 Ir at 1.98 Å
Volume 117.5 Å³ per formula unit, formation energy −22.58 eV per formula unit

---

Na2LiIrF6
Space group Fm-3m (No. 225), 40 atoms in the conventional cell
Cell: a = 7.841 Å
Na ×8 at 0.2500 0.2500 0.2500; neighbours 12 F at 2.77 Å
Li ×4 at 0.0000 0.0000 0.0000; neighbours 6 F at 1.93 Å
Ir ×4 at 0.5000 0.0000 0.0000; neighbours 6 F at 1.99 Å
F ×24 at 0.7535 0.0000 0.0000; neighbours 1 Li at 1.93 Å, 1 Ir at 1.99 Å, 4 Na at 2.77 Å
Volume 120.5 Å³ per formula unit, formation energy −23.94 eV per formula unit

---

Rb2LiIrF6
Space group Fm-3m (No. 225), 40 atoms in the conventional cell
Cell: a = 8.198 Å
Rb ×8 at 0.7500 0.7500 0.2500; neighbours 12 F at 2.90 Å
Li ×4 at 0.0000 0.0000 0.5000; neighbours 6 F at 2.08 Å
Ir ×4 at 0.5000 0.5000 0.0000; neighbours 6 F at 2.02 Å
F ×24 at 0.0000 0.0000 0.2459; neighbours 1 Ir at 2.02 Å, 1 Li at 2.08 Å, 4 Rb at 2.90 Å
Volume 137.7 Å³ per formula unit, formation energy −25.27 eV per formula unit

---

Na3IrF6
Space group Fm-3m (No. 225), 40 atoms in the conventional cell
Cell: a = 8.236 Å
Na ×8 at 0.7500 0.2500 0.2500; neighbours 12 F at 2.91 Å
Na ×4 at 0.0000 0.0000 0.0000; neighbours 6 F at 2.13 Å
Ir ×4 at 0.0000 0.0000 0.5000; neighbours 6 F at 1.99 Å
F ×24 at 0.0000 0.0000 0.7415; neighbours 1 Ir at 1.99 Å, 5 Na at 2.13–2.91 Å
Volume 139.7 Å³ per formula unit, formation energy −23.25 eV per formula unit

---

Rb2NaIrF6
Space group Fm-3m (No. 225), 40 atoms in the conventional cell
Cell: a = 8.466 Å
Rb ×8 at 0.7500 0.7500 0.2500; neighbours 12 F at 3.00 Å
Na ×4 at 0.5000 0.0000 0.0000; neighbours 6 F at 2.23 Å
Ir ×4 at 0.5000 0.5000 0.0000; neighbours 6 F at 2.01 Å
F ×24 at 0.5000 0.0000 0.7371; neighbours 1 Ir at 2.01 Å, 1 Na at 2.23 Å, 4 Rb at 3.00 Å
Volume 151.7 Å³ per formula unit, formation energy −25.16 eV per formula unit

---

Rb2IrF6
Space group P-3m1 (No. 164), 9 atoms in the conventional cell
Cell: a = 5.915 Å, c = 4.704 Å
Rb ×2 at 0.3333 0.6667 0.7913; neighbours 12 F at 2.90–3.02 Å
Ir ×1 at 0.0000 0.0000 0.5000; neighbours 6 F at 1.94 Å
F ×6 at 0.1585 0.3171 0.2754; neighbours 1 Ir at 1.94 Å, 4 Rb at 2.90–3.02 Å
Volume 142.5 Å³ per formula unit, formation energy −21.20 eV per formula unit